Relaxed crystal structures (computed, machine-learned potential, ±0.04 eV/atom)

### ZnFe3Ta3O12F2
Space group Cm (No. 8), 42 atoms in the conventional cell
Cell: a = 33.231 Å, b = 3.055 Å, c = 4.719 Å, β = 90.78 °
Ta ×2; neighbours 6 O at 1.85–2.11 Å
Ta ×2; neighbours 5 O at 1.80–2.03 Å, 1 F at 2.19 Å
Ta ×2; neighbours 5 O at 1.83–2.00 Å, 1 F at 2.17 Å
Zn ×2; neighbours 6 O at 2.03–2.12 Å
Fe ×2; neighbours 6 O at 1.91–2.13 Å
Fe ×2; neighbours 4 O at 1.90–2.03 Å, 2 F at 2.15 Å
Fe ×2; neighbours 4 O at 1.88–2.08 Å, 2 F at 2.19 Å
O ×2; neighbours 3 Fe at 1.88–1.91 Å
O ×2; neighbours 1 Ta at 1.85 Å, 2 Zn at 2.03 Å
O ×2; neighbours 2 Fe at 1.91 Å, 1 Ta at 2.11 Å
O ×2; neighbours 2 Ta at 1.98 Å, 1 Zn at 2.11 Å
O ×2; neighbours 1 Ta at 1.80 Å, 2 Zn at 2.10 Å
O ×2; neighbours 1 Ta at 1.83 Å, 2 Fe at 2.13 Å
O ×2; neighbours 1 Fe at 1.97 Å, 2 Ta at 2.03 Å
O ×2; neighbours 2 Ta at 1.96 Å, 1 Zn at 2.12 Å
O ×2; neighbours 2 Ta at 2.00 Å, 1 Fe at 2.08 Å
O ×2; neighbours 2 Ta at 2.03 Å, 1 Fe at 2.03 Å
O ×2; neighbours 3 Fe at 1.89 Å
O ×2; neighbours 2 Ta at 1.99 Å, 1 Fe at 2.11 Å
F ×2; neighbours 1 Ta at 2.17 Å, 2 Fe at 2.19 Å
F ×2; neighbours 2 Fe at 2.15 Å, 1 Ta at 2.19 Å
Volume 239.5 Å³ per formula unit, formation energy -2.482 eV/atom

### Ba2PuTiO6
Space group Fm-3m (No. 225), 40 atoms in the conventional cell
Cell: a = 8.339 Å
Ba ×8; neighbours 12 O at 2.95 Å
Pu ×4; neighbours 6 O at 2.20 Å
Ti ×4; neighbours 6 O at 1.97 Å
O ×24; neighbours 1 Ti at 1.97 Å, 1 Pu at 2.20 Å, 4 Ba at 2.95 Å
Volume 145.0 Å³ per formula unit, formation energy -3.422 eV/atom

### CsCoC4O4
Space group I-4 (No. 82), 20 atoms in the conventional cell
Cell: a = 8.209 Å, c = 5.345 Å
Cs ×2; neighbours 12 O at 3.09–3.90 Å
Co ×2; neighbours 4 C at 1.76 Å
C ×8; neighbours 1 O at 1.16 Å, 1 Co at 1.76 Å
O ×8; neighbours 1 C at 1.16 Å, 3 Cs at 3.09–3.90 Å
Volume 180.1 Å³ per formula unit, formation energy -0.934 eV/atom

---

Relaxed crystal structure (±0.05 eV/atom)

### MgGa2
Space group P6_3/mmc (No. 194), 6 atoms in the conventional cell
Cell: a = 4.314 Å, c = 6.902 Å
Mg ×2 at 0.0000 0.0000 0.7500
Ga ×4 at 0.6667 0.3333 0.5498
Volume 55.6 Å³ per formula unit, formation energy −0.141 eV/atom
Same arrangement of atoms: SrIn2, YbIn2, SrTl2, CaIn2